## Crystal structures of ZnH2C2O4 (calculated, ±1.4 kcal/mol)

a) P2_1/c, 133.2 Å³ per formula unit, relative energy 1.0 kcal/mol; a = 11.288 Å, b = 9.815 Å, c = 18.123 Å, β = 127.2 °
   Zn: 6 O at 2.03–2.14 Å
   H: 1 C at 1.09 Å
   C: 1 H at 1.09 Å, 2 O at 1.23–1.28 Å
   O: 1 C at 1.23–1.28 Å, 1 to 2 Zn at 2.03–2.14 Å

b) P2_1, 104.9 Å³ per formula unit, relative energy 0.0 kcal/mol; a = 7.613 Å, b = 13.527 Å, c = 12.468 Å, β = 101.3 °
   Zn: 6 O at 2.02–2.22 Å
   H: 1 C at 1.09 Å
   C: 1 H at 1.09 Å, 2 O at 1.24–1.28 Å
   O: 1 C at 1.24–1.28 Å, 1 to 2 Zn at 2.02–2.22 Å


## Crystal structures of ZnH5C2PN4O3 (±7 meV/atom)

A) P2_1/c, 176.5 Å³ per formula unit, energy above the lowest 0 meV/atom; a = 9.779 Å, b = 8.077 Å, c = 9.211 Å, β = 104.0 °
   Zn: 3 O at 1.93–1.97 Å, 1 N at 1.95 Å
   P: 1 H at 1.39 Å, 3 O at 1.52 Å
   H: 0 to 1 N at 1.01 Å, 0 to 1 P at 1.39 Å
   C: 2 to 3 N at 1.17–1.35 Å
   N: 1 to 2 C at 1.17–1.35 Å, 0 to 1 Zn at 1.95 Å, 0 to 2 H at 1.01 Å
   O: 1 P at 1.52 Å, 1 Zn at 1.93–1.97 Å
B) C2/c, 174.3 Å³ per formula unit, energy above the lowest 4 meV/atom; a = 14.253 Å, b = 10.519 Å, c = 10.296 Å, β = 115.4 °
   Zn: 3 O at 1.92–1.97 Å, 1 N at 1.96 Å
   P: 1 H at 1.39 Å, 3 O at 1.52–1.53 Å
   H: 0 to 1 N at 1.01 Å, 0 to 1 P at 1.39 Å
   C: 2 to 3 N at 1.17–1.35 Å
   N: 1 to 2 C at 1.17–1.35 Å, 0 to 2 H at 1.01 Å, 0 to 1 Zn at 1.96 Å
   O: 1 P at 1.52–1.53 Å, 1 Zn at 1.92–1.97 Å